## Polymorphs of HfZn2Ga (computed, ±7 meV/atom)

1) R3m, 69.9 Å³ per formula unit, relative energy 381 meV/atom
   Hf: 3 Ga at 2.94 Å, 3 Zn at 2.95 Å, 6 Hf at 2.98 Å
   Zn: 9 Zn at 2.73–2.98 Å, 3 Hf at 2.95 Å
   Zn: 9 Zn at 2.73–2.98 Å, 3 Ga at 2.78 Å
   Ga: 3 Zn at 2.78 Å, 3 Hf at 2.94 Å, 6 Ga at 2.98 Å

2) P4/mmm, 64.4 Å³ per formula unit, relative energy 0 meV/atom
   Hf: 4 Ga at 2.81 Å, 8 Zn at 2.85 Å, 6 Hf at 3.97–4.09 Å
   Zn: 4 Zn at 2.81 Å, 4 Hf at 2.85 Å, 4 Ga at 2.85 Å
   Ga: 4 Hf at 2.81 Å, 8 Zn at 2.85 Å

## Crystal structures (±0.05 eV/atom)

### HfNi2Ga
Space group Fm-3m (No. 225), 16 atoms in the conventional cell
Cell: a = 6.036 Å
Hf ×4 at 0.0000 0.0000 0.0000; neighbours 8 Ni at 2.61 Å, 6 Ga at 3.02 Å, 12 Hf at 4.27 Å
Ga ×4 at 0.0000 0.0000 0.5000; neighbours 8 Ni at 2.61 Å, 6 Hf at 3.02 Å
Ni ×8 at 0.7500 0.7500 0.7500; neighbours 4 Ga at 2.61 Å, 4 Hf at 2.61 Å, 6 Ni at 3.02 Å
Volume 55.0 Å³ per formula unit, formation energy -0.622 eV/atom

### LuAuAl
Space group P-62m (No. 189), 9 atoms in the conventional cell
Cell: a = 7.127 Å, c = 3.981 Å
Lu ×3 at 0.4137 0.4137 0.5000; neighbours 5 Au at 2.93–2.95 Å, 6 Al at 3.14–3.25 Å, 6 Lu at 3.72–3.98 Å
Al ×3 at 0.7545 0.7545 0.0000; neighbours 4 Au at 2.65–2.74 Å, 6 Lu at 3.14–3.25 Å
Au ×2 at 0.6667 0.3333 0.0000; neighbours 3 Al at 2.74 Å, 6 Lu at 2.93 Å
Au ×1 at 0.0000 0.0000 0.5000; neighbours 6 Al at 2.65 Å, 3 Lu at 2.95 Å
Volume 58.4 Å³ per formula unit, formation energy -0.825 eV/atom

### Ca8Mn7TiO20
Space group P1 (No. 1), 144 atoms in the conventional cell
Cell: a = 10.826 Å, b = 10.983 Å, c = 14.997 Å, α = 90.02 °, β = 90.00 °, γ = 90.47 °
Ca: neighbours 6 to 11 O at 2.21–3.13 Å
Ti: neighbours 4 to 6 O at 1.76–2.18 Å
Mn: neighbours 3 to 6 O at 1.83–2.37 Å
O: neighbours 0 to 2 Mn at 1.83–2.37 Å, 2 to 4 Ca at 2.21–3.13 Å, 0 to 2 Ti at 1.76–2.18 Å
Volume 445.8 Å³ per formula unit, formation energy -2.670 eV/atom